# HoFe3B4O12 polymorphs (calculated, ±7 meV/atom)

A) R32, 196.1 Å³ per formula unit, energy above the lowest 1 meV/atom; a = 9.511 Å, c = 7.511 Å
   Ho: 12 O at 2.33–3.14 Å
   Fe: 6 O at 1.97–2.02 Å
   B: 3 O at 1.37 Å
   O: 1 B at 1.37 Å, 1 to 2 Fe at 1.97–2.02 Å, 0 to 2 Ho at 2.33–3.14 Å

B) P3_121, 195.0 Å³ per formula unit, energy above the lowest 0 meV/atom; a = 9.486 Å, c = 7.505 Å
   Ho: 10 O at 2.30–3.15 Å
   Fe: 6 O at 1.96–2.06 Å
   B: 3 O at 1.36–1.38 Å
   O: 1 B at 1.36–1.38 Å, 1 to 2 Fe at 1.96–2.06 Å, 0 to 2 Ho at 2.30–3.15 Å

* * *

# HoGa3 polymorphs

a) P6_3/mmc, 74.1 Å³ per formula unit, relative energy 4 meV/atom; a = 6.041 Å, c = 9.373 Å
   Ho (0.000, 0.000, 0.500): 12 Ga at 3.02 Å, 8 Ho at 4.20–4.69 Å
   Ho (0.333, 0.667, 0.250): 12 Ga at 2.92–3.03 Å, 6 Ho at 4.20 Å
   Ga (0.500, 0.500, 0.500): 8 Ga at 2.88–3.02 Å, 4 Ho at 2.92–3.02 Å
   Ga (0.817, 0.635, 0.250): 6 Ga at 2.73–2.88 Å, 4 Ho at 3.02 Å
b) P6_3/mmc, 74.0 Å³ per formula unit, relative energy 0 meV/atom; a = 6.035 Å, c = 14.085 Å
   Ho (0.667, 0.333, 0.909): 12 Ga at 2.97–3.02 Å, 7 Ho at 4.15–4.49 Å
   Ho (0.000, 0.000, 0.750): 12 Ga at 2.95–3.02 Å, 6 Ho at 4.15 Å
   Ga (0.519, 0.038, 0.250): 6 Ga at 2.67–2.88 Å, 4 Ho at 2.97–3.02 Å
   Ga (0.832, 0.168, 0.418): 8 Ga at 2.88–3.04 Å, 4 Ho at 2.95–3.02 Å
c) R-3m, 74.0 Å³ per formula unit, relative energy 1 meV/atom; a = 6.038 Å, c = 35.172 Å
   Ho (0.667, 0.333, 0.203): 12 Ga at 2.97–3.02 Å, 7 Ho at 4.14–4.58 Å
   Ho (0.333, 0.667, 0.266): 12 Ga at 2.93–3.03 Å, 6 Ho at 4.14–4.21 Å
   Ho (0.000, 0.000, 0.000): 12 Ga at 3.02 Å, 8 Ho at 4.21–4.58 Å
   Ga (0.298, 0.149, 0.267): 6 Ga at 2.70–2.90 Å, 4 Ho at 2.97–3.03 Å
   Ga (0.671, 0.835, 0.199): 6 Ga at 2.90–2.98 Å, 4 Ho at 2.94–3.02 Å
   Ga (0.500, 0.500, 0.000): 8 Ga at 2.85–3.02 Å, 4 Ho at 2.93–3.02 Å
d) Pm-3m, 74.1 Å³ per formula unit, relative energy 1 meV/atom; a = 4.200 Å
   Ho (0.500, 0.500, 0.500): 12 Ga at 2.97 Å, 6 Ho at 4.20 Å
   Ga (0.500, 0.000, 0.000): 4 Ho at 2.97 Å, 8 Ga at 2.97 Å
e) P6_3/mmc, 74.3 Å³ per formula unit, relative energy 5 meV/atom; a = 6.162 Å, c = 4.519 Å
   Ho (0.333, 0.667, 0.750): 12 Ga at 2.99–3.09 Å, 8 Ho at 4.21–4.52 Å
   Ga (0.150, 0.299, 0.250): 6 Ga at 2.77 Å, 4 Ho at 2.99–3.09 Å

* * *

# HoI3O9 polymorphs

A) P2_1/c, 190.5 Å³ per formula unit, energy above the lowest 0 meV/atom; a = 8.667 Å, b = 5.922 Å, c = 16.340 Å, β = 114.7 °
   Ho: 9 O at 2.30–3.14 Å
   I: 3 to 4 O at 1.80–2.38 Å
   O: 1 to 2 I at 1.80–2.38 Å, 0 to 2 Ho at 2.30–3.14 Å

B) P1, 238.8 Å³ per formula unit, energy above the lowest 115 meV/atom; a = 6.886 Å, b = 8.420 Å, c = 8.446 Å, α = 86.9 °, β = 79.6 °, γ = 82.8 °
   Ho: 7 to 8 O at 2.22–2.55 Å
   I: 3 O at 1.78–1.83 Å
   O: 1 I at 1.78–1.83 Å, 0 to 1 Ho at 2.22–2.55 Å

* * *

# HoIO9 polymorphs (±1.7 kcal/mol)

a) Pc, 151.6 Å³ per formula unit, relative energy 8.9 kcal/mol; a = 6.387 Å, b = 10.614 Å, c = 10.301 Å, β = 119.7 °
   Ho: 7 to 10 O at 2.25–3.22 Å
   I: 6 O at 1.82–2.16 Å
   O: 0 to 1 I at 1.82–2.16 Å, 0 to 2 Ho at 2.25–3.22 Å, 0 to 1 O at 1.21–1.30 Å

b) P2_1/c, 145.6 Å³ per formula unit, relative energy 0.0 kcal/mol; a = 6.180 Å, b = 9.840 Å, c = 11.244 Å, β = 121.6 °
   Ho: 8 O at 2.26–3.19 Å
   I: 6 O at 1.83–2.15 Å
   O: 0 to 1 I at 1.83–2.15 Å, 0 to 2 Ho at 2.26–3.19 Å, 0 to 1 O at 1.18–1.29 Å